Relaxed crystal structures (computed, ±5 kJ/mol per atom)

### Cd8Mn3N9
Space group Pc (No. 7), 80 atoms in the conventional cell
Cell: a = 6.602 Å, b = 10.420 Å, c = 17.043 Å, β = 103.52 °
Mn ×2; neighbours 3 N at 1.77 Å, 1 Cd at 2.67 Å
Mn ×2; neighbours 3 N at 1.77 Å, 1 Cd at 2.62 Å
Mn ×2; neighbours 3 N at 1.64–1.76 Å
Mn ×2; neighbours 3 N at 1.66–1.70 Å
Mn ×2; neighbours 3 N at 1.76–1.79 Å, 1 Cd at 2.71 Å
Mn ×2; neighbours 3 N at 1.76–1.78 Å, 1 Cd at 2.74 Å
Cd ×2; neighbours 2 N at 2.26–2.29 Å, 1 Mn at 2.71 Å
Cd ×2; neighbours 3 N at 2.27–2.53 Å, 1 Mn at 2.74 Å
Cd ×2; neighbours 5 N at 2.26–2.65 Å, 1 Mn at 2.67 Å
Cd ×2; neighbours 4 N at 2.18–2.57 Å, 1 Mn at 2.62 Å
Cd ×2; neighbours 4 N at 2.21–2.31 Å
Cd ×2; neighbours 4 N at 2.19–2.30 Å
Cd ×2; neighbours 4 N at 2.27–2.42 Å
Cd ×2; neighbours 4 N at 2.27–2.41 Å
Cd ×2; neighbours 6 N at 2.26–2.66 Å
Cd ×2; neighbours 5 N at 2.26–2.55 Å
Cd ×2; neighbours 4 N at 2.32–2.54 Å
Cd ×2; neighbours 4 N at 2.28–2.48 Å
Cd ×2; neighbours 4 N at 2.22–2.42 Å
Cd ×2; neighbours 4 N at 2.22–2.36 Å
Cd ×2; neighbours 3 N at 2.28–2.36 Å
Cd ×2; neighbours 3 N at 2.28–2.35 Å
N ×2; neighbours 1 Mn at 1.76 Å, 3 Cd at 2.27–2.31 Å
N ×2; neighbours 1 Mn at 1.76 Å, 4 Cd at 2.27–2.53 Å
N ×2; neighbours 1 Mn at 1.77 Å, 4 Cd at 2.19–2.42 Å
N ×2; neighbours 1 Mn at 1.77 Å, 4 Cd at 2.21–2.41 Å
N ×2; neighbours 1 Mn at 1.77 Å, 4 Cd at 2.28–2.66 Å
N ×2; neighbours 1 Mn at 1.78 Å, 4 Cd at 2.29–2.55 Å
N ×2; neighbours 1 Mn at 1.76 Å, 3 Cd at 2.18–2.31 Å
N ×2; neighbours 1 Mn at 1.66 Å, 2 Cd at 2.26 Å
N ×2; neighbours 1 Mn at 1.78 Å, 4 Cd at 2.31–2.65 Å
N ×2; neighbours 1 Mn at 1.77 Å, 4 Cd at 2.27–2.57 Å
N ×2; neighbours 1 Mn at 1.79 Å, 4 Cd at 2.28–2.48 Å
N ×2; neighbours 1 Mn at 1.78 Å, 4 Cd at 2.28–2.54 Å
N ×2; neighbours 1 Mn at 1.70 Å, 4 Cd at 2.27–2.65 Å
N ×2; neighbours 1 Mn at 1.76 Å, 3 Cd at 2.25–2.34 Å
N ×2; neighbours 1 Mn at 1.67 Å, 2 Cd at 2.29–2.36 Å
N ×2; neighbours 1 Mn at 1.64 Å, 2 Cd at 2.31–2.34 Å
N ×2; neighbours 1 Mn at 1.78 Å, 4 Cd at 2.22–2.44 Å
N ×2; neighbours 1 Mn at 1.78 Å, 4 Cd at 2.22–2.43 Å
Volume 285.0 Å³ per formula unit, formation energy 809 kJ/mol

### Cd4MnN4
Space group C2/m (No. 12), 36 atoms in the conventional cell
Cell: a = 9.375 Å, b = 6.647 Å, c = 8.733 Å, β = 106.83 °
Mn ×4; neighbours 4 N at 1.78–1.86 Å
Cd ×4; neighbours 4 N at 2.22–2.52 Å
Cd ×4; neighbours 4 N at 2.29–2.33 Å
Cd ×8; neighbours 4 N at 2.31–2.44 Å
N ×8; neighbours 1 Mn at 1.81 Å, 4 Cd at 2.24–2.44 Å
N ×4; neighbours 1 Mn at 1.78 Å, 3 Cd at 2.22–2.29 Å
N ×4; neighbours 1 Mn at 1.86 Å, 5 Cd at 2.33–2.52 Å
Volume 130.2 Å³ per formula unit, formation energy 354 kJ/mol

### CdMn2N2
Space group R-3m (No. 166), 15 atoms in the conventional cell
Cell: a = 3.434 Å, c = 20.060 Å
Mn ×6; neighbours 4 N at 1.99–2.06 Å, 3 Mn at 2.77 Å
Cd ×3; neighbours 2 N at 2.25 Å
N ×6; neighbours 4 Mn at 1.99–2.06 Å, 1 Cd at 2.25 Å
Volume 68.3 Å³ per formula unit, formation energy -7 kJ/mol

### Cd2MnN2
Space group R-3m (No. 166), 15 atoms in the conventional cell
Cell: a = 3.021 Å, c = 23.850 Å
Mn ×3; neighbours 6 N at 2.04 Å
Cd ×6; neighbours 3 N at 2.45 Å
N ×6; neighbours 3 Mn at 2.04 Å, 3 Cd at 2.45 Å
Volume 62.8 Å³ per formula unit, formation energy 87 kJ/mol

### CdMnO2
Space group R-3m (No. 166), 12 atoms in the conventional cell
Cell: a = 3.214 Å, c = 15.817 Å
Mn ×3; neighbours 6 O at 2.22 Å
Cd ×3; neighbours 6 O at 2.33 Å
O ×6; neighbours 3 Mn at 2.22 Å, 3 Cd at 2.33 Å
Volume 47.2 Å³ per formula unit, formation energy -647 kJ/mol

### Cd3Mn2O5
Space group C2/m (No. 12), 20 atoms in the conventional cell
Cell: a = 10.216 Å, b = 4.588 Å, c = 7.238 Å, β = 134.86 °
Mn ×4; neighbours 6 O at 2.18–2.30 Å
Cd ×2; neighbours 6 O at 2.28–2.40 Å
Cd ×4; neighbours 6 O at 2.30–2.35 Å
O ×2; neighbours 2 Mn at 2.29 Å, 4 Cd at 2.29–2.31 Å
O ×4; neighbours 2 Mn at 2.20–2.24 Å, 4 Cd at 2.30–2.40 Å
O ×4; neighbours 3 Mn at 2.18–2.30 Å, 3 Cd at 2.28–2.35 Å
Volume 120.3 Å³ per formula unit, formation energy -1543 kJ/mol

### CdMn4O5
Space group I4/mmm (No. 139), 20 atoms in the conventional cell
Cell: a = 3.173 Å, c = 22.375 Å
Mn ×4; neighbours 6 O at 2.19–2.30 Å
Mn ×4; neighbours 6 O at 2.16–2.24 Å
Cd ×2; neighbours 6 O at 2.24–2.34 Å
O ×4; neighbours 5 Mn at 2.16–2.24 Å, 1 Cd at 2.34 Å
O ×2; neighbours 4 Cd at 2.24 Å, 2 Mn at 2.30 Å
O ×4; neighbours 6 Mn at 2.18–2.24 Å
Volume 112.6 Å³ per formula unit, formation energy -1816 kJ/mol

### CdMnO2
Space group P4/mmm (No. 123), 4 atoms in the conventional cell
Cell: a = 3.228 Å, c = 4.569 Å
Mn ×1; neighbours 6 O at 2.28 Å
Cd ×1; neighbours 6 O at 2.28 Å
O ×1; neighbours 4 Mn at 2.28 Å, 2 Cd at 2.28 Å
O ×1; neighbours 4 Cd at 2.28 Å, 2 Mn at 2.28 Å
Volume 47.6 Å³ per formula unit, formation energy -636 kJ/mol